# Relaxed crystal structures (calculated, ±3 kJ/mol per atom)

### Zn2Ni11O13
Space group Immm (No. 71), 52 atoms in the conventional cell
Cell: a = 2.956 Å, b = 4.175 Å, c = 38.406 Å
Zn ×4 at 0.5000 0.5000 0.8463; neighbours 6 O at 2.09–2.12 Å
Ni ×4 at 0.5000 0.5000 0.6924; neighbours 6 O at 2.08–2.10 Å
Ni ×4 at 0.5000 0.5000 0.7690; neighbours 6 O at 2.07–2.09 Å
Ni ×4 at 0.5000 0.5000 0.9235; neighbours 6 O at 2.07 Å
Ni ×2 at 0.5000 0.5000 0.0000; neighbours 6 O at 2.08 Å
Ni ×4 at 0.0000 0.0000 0.8851; neighbours 6 O at 2.09 Å
Ni ×4 at 0.0000 0.0000 0.0383; neighbours 6 O at 2.08 Å
O ×4 at 0.0000 0.5000 0.9618; neighbours 6 Ni at 2.08 Å
O ×4 at 0.0000 0.5000 0.7306; neighbours 6 Ni at 2.08 Å
O ×4 at 0.0000 0.5000 0.1143; neighbours 4 Ni at 2.07–2.09 Å, 2 Zn at 2.12 Å
O ×4 at 0.0000 0.5000 0.8069; neighbours 4 Ni at 2.07 Å, 2 Zn at 2.12 Å
O ×2 at 0.5000 0.0000 0.0000; neighbours 6 Ni at 2.08 Å
O ×4 at 0.5000 0.0000 0.1536; neighbours 2 Zn at 2.09 Å, 4 Ni at 2.10 Å
O ×4 at 0.5000 0.0000 0.0766; neighbours 6 Ni at 2.09 Å
Volume 237.0 Å³ per formula unit, formation energy -3284 kJ/mol

### ZnNi2O5
Space group P2/c (No. 13), 16 atoms in the conventional cell
Cell: a = 3.505 Å, b = 5.111 Å, c = 10.949 Å, β = 107.67 °
Zn ×2 at 0.0000 0.4089 0.2500; neighbours 4 O at 2.05 Å
Ni ×4 at 0.3485 0.0118 0.1012; neighbours 5 O at 1.82–1.94 Å
O ×2 at 0.5000 0.8006 0.7500; neighbours 2 Ni at 1.82 Å, 2 Zn at 2.05 Å
O ×4 at 0.8119 0.1162 0.0676; neighbours 3 Ni at 1.85–1.88 Å
O ×4 at 0.6645 0.6841 0.3105; neighbours 1 O at 1.47 Å, 1 Ni at 1.94 Å, 1 Zn at 2.07 Å
Volume 93.4 Å³ per formula unit, formation energy -637 kJ/mol

### ZnNi2O4
Space group P1 (No. 1), 42 atoms in the conventional cell
Cell: a = 5.769 Å, b = 5.770 Å, c = 14.277 Å, α = 89.58 °, β = 89.69 °, γ = 60.12 °
Zn ×1 at 0.6618 0.6623 0.9508; neighbours 4 O at 1.94–1.98 Å
Zn ×1 at 0.3415 0.3325 0.6173; neighbours 4 O at 1.94–1.96 Å
Zn ×1 at 0.0006 0.9976 0.6665; neighbours 6 O at 2.04–2.08 Å
Zn ×1 at 0.9965 0.0047 0.2835; neighbours 4 O at 1.95–1.97 Å
Zn ×1 at 0.3283 0.3358 0.0013; neighbours 6 O at 2.03–2.09 Å
Zn ×1 at 0.3473 0.3276 0.3820; neighbours 4 O at 1.95 Å
Ni ×1 at 0.1577 0.6661 0.8334; neighbours 6 O at 1.87–2.09 Å
Ni ×1 at 0.1584 0.1670 0.8340; neighbours 6 O at 1.88–2.09 Å
Ni ×1 at 0.8444 0.3278 0.4988; neighbours 6 O at 1.87–1.89 Å
Ni ×1 at 0.6566 0.1666 0.8330; neighbours 6 O at 1.88–1.89 Å
Ni ×1 at 0.8434 0.8281 0.4984; neighbours 6 O at 1.87–2.10 Å
Ni ×1 at 0.6715 0.6657 0.3336; neighbours 6 O at 2.00–2.03 Å
Ni ×1 at 0.6571 0.6664 0.7138; neighbours 4 O at 1.93 Å
Ni ×1 at 0.4994 0.0040 0.1683; neighbours 6 O at 1.87–2.06 Å
Ni ×1 at 0.3429 0.8292 0.4994; neighbours 6 O at 1.87–2.10 Å
Ni ×1 at 0.4990 0.5061 0.1675; neighbours 6 O at 1.88–1.89 Å
Ni ×1 at 0.9981 0.5062 0.1677; neighbours 6 O at 1.87–2.07 Å
Ni ×1 at 0.9981 0.0091 0.0471; neighbours 4 O at 1.93 Å
O ×1 at 0.4761 0.0311 0.9051; neighbours 2 Ni at 1.88 Å, 2 Zn at 1.95–2.06 Å
O ×1 at 0.3511 0.3205 0.7548; neighbours 3 Ni at 1.89–2.07 Å, 1 Zn at 1.96 Å
O ×1 at 0.4770 0.4831 0.9027; neighbours 2 Ni at 1.88 Å, 2 Zn at 1.95–2.03 Å
O ×1 at 0.0257 0.4819 0.9039; neighbours 2 Ni at 1.87 Å, 2 Zn at 1.94–2.06 Å
O ×1 at 0.1580 0.6958 0.5687; neighbours 2 Ni at 1.87 Å, 2 Zn at 1.94–2.06 Å
O ×1 at 0.2985 0.8486 0.7652; neighbours 3 Ni at 1.88–1.94 Å, 1 Zn at 2.05 Å
O ×1 at 0.9975 0.0224 0.4209; neighbours 3 Ni at 1.89–2.06 Å, 1 Zn at 1.97 Å
O ×1 at 0.8350 0.8486 0.7631; neighbours 3 Ni at 1.89–1.94 Å, 1 Zn at 2.08 Å
O ×1 at 0.9575 0.0151 0.9131; neighbours 4 Ni at 1.89–2.09 Å
O ×1 at 0.1600 0.1473 0.5694; neighbours 2 Ni at 1.88 Å, 2 Zn at 1.96–2.07 Å
O ×1 at 0.7060 0.1468 0.5679; neighbours 2 Ni at 1.87 Å, 2 Zn at 1.95–2.04 Å
O ×1 at 0.8388 0.3039 0.7622; neighbours 3 Ni at 1.89–1.94 Å, 1 Zn at 2.06 Å
O ×1 at 0.8123 0.3732 0.2387; neighbours 3 Ni at 1.88–2.00 Å, 1 Zn at 1.95 Å
O ×1 at 0.9758 0.5115 0.4271; neighbours 3 Ni at 1.88–2.03 Å, 1 Zn at 1.97 Å
O ×1 at 0.5294 0.5121 0.4291; neighbours 3 Ni at 1.87–2.00 Å, 1 Zn at 1.95 Å
O ×1 at 0.6512 0.6610 0.0895; neighbours 3 Ni at 1.89–2.07 Å, 1 Zn at 1.98 Å
O ×1 at 0.6942 0.6266 0.5794; neighbours 4 Ni at 1.89–2.10 Å
O ×1 at 0.8148 0.8198 0.2382; neighbours 3 Ni at 1.87–2.01 Å, 1 Zn at 1.95 Å
O ×1 at 0.3681 0.8164 0.2407; neighbours 3 Ni at 1.88–2.02 Å, 1 Zn at 1.96 Å
O ×1 at 0.5282 0.9598 0.4288; neighbours 3 Ni at 1.87–2.01 Å, 1 Zn at 1.95 Å
O ×1 at 0.6372 0.1896 0.0964; neighbours 3 Ni at 1.89–1.94 Å, 1 Zn at 2.06 Å
O ×1 at 0.1787 0.1838 0.1002; neighbours 3 Ni at 1.88–1.93 Å, 1 Zn at 2.06 Å
O ×1 at 0.3460 0.3496 0.2445; neighbours 3 Ni at 1.89–2.06 Å, 1 Zn at 1.97 Å
O ×1 at 0.1804 0.6489 0.0971; neighbours 3 Ni at 1.89–1.94 Å, 1 Zn at 2.09 Å
Volume 68.7 Å³ per formula unit, formation energy -847 kJ/mol

### ZnNi2O4
Space group I4_1/amd (No. 141), 28 atoms in the conventional cell, origin choice 2
Cell: a = 5.586 Å, c = 8.778 Å
Zn ×4 at 0.0000 0.2500 0.8750; neighbours 4 O at 1.96 Å
Ni ×8 at 0.0000 0.5000 0.5000; neighbours 6 O at 1.88–2.09 Å
O ×16 at 0.5000 0.5248 0.7630; neighbours 3 Ni at 1.88–2.09 Å, 1 Zn at 1.96 Å
Volume 68.5 Å³ per formula unit, formation energy -871 kJ/mol

### ZnNi4O5
Space group I4/m (No. 87), 20 atoms in the conventional cell
Cell: a = 6.615 Å, c = 4.178 Å
Zn ×2 at 0.5000 0.5000 0.5000; neighbours 6 O at 2.09–2.12 Å
Ni ×8 at 0.8996 0.3006 0.5000; neighbours 6 O at 2.07–2.10 Å
O ×2 at 0.0000 0.0000 0.5000; neighbours 2 Zn at 2.09 Å, 4 Ni at 2.10 Å
O ×8 at 0.1017 0.6967 0.0000; neighbours 5 Ni at 2.07–2.09 Å, 1 Zn at 2.12 Å
Volume 91.4 Å³ per formula unit, formation energy -1287 kJ/mol

### ZnNi2O4
Space group P-1 (No. 2), 14 atoms in the conventional cell
Cell: a = 2.956 Å, b = 6.876 Å, c = 7.069 Å, α = 80.45 °, β = 79.75 °, γ = 82.67 °
Zn ×2 at 0.3372 0.6553 0.6752; neighbours 5 O at 2.00–2.13 Å
Ni ×2 at 0.6469 0.6869 0.0353; neighbours 6 O at 1.83–2.20 Å
Ni ×2 at 0.0820 0.0304 0.6905; neighbours 5 O at 1.84–1.97 Å
O ×2 at 0.8696 0.1704 0.0965; neighbours 3 Ni at 1.86–2.00 Å, 1 Zn at 2.13 Å
O ×2 at 0.5182 0.8140 0.2498; neighbours 3 Ni at 1.83–1.97 Å
O ×2 at 0.2079 0.4961 0.1593; neighbours 3 Ni at 1.96–2.20 Å, 2 Zn at 2.01–2.10 Å
O ×2 at 0.8336 0.8388 0.5668; neighbours 2 Ni at 1.88–1.97 Å, 2 Zn at 2.00–2.02 Å
Volume 69.3 Å³ per formula unit, formation energy -719 kJ/mol